# Polymorphs of Mg2CuWO6 (computed, machine-learned potential, ±6 kJ/mol)

A) P1, 108.8 Å³ per formula unit, relative energy 0.0 kJ/mol
   Mg: 6 O at 1.99–2.23 Å
   Cu: 3 O at 1.87–1.89 Å
   W: 6 O at 1.80–2.08 Å
   O: 1 W at 1.80–2.08 Å, 2 Mg at 1.99–2.23 Å, 0 to 1 Cu at 1.87–1.89 Å
B) P2_1/c, 104.0 Å³ per formula unit, relative energy 3.3 kJ/mol
   Mg: 6 O at 2.02–2.49 Å
   Cu: 4 O at 1.85–2.07 Å
   W: 6 O at 1.88–1.97 Å
   O: 1 W at 1.88–1.97 Å, 2 Mg at 2.02–2.49 Å, 0 to 1 Cu at 1.85–2.07 Å

* * *

# Polymorphs of Mg2Dy (±1.9 kJ/mol)

1) Fd-3m, 76.5 Å³ per formula unit, energy above the lowest 0.0 kJ/mol; a = 8.491 Å; origin choice 2
   Dy (0.125, 0.625, 0.625): 12 Mg at 3.52 Å, 4 Dy at 3.68 Å
   Mg (0.750, 0.500, 0.750): 6 Mg at 3.00 Å, 6 Dy at 3.52 Å

2) P6/mmm, 77.0 Å³ per formula unit, energy above the lowest 4.2 kJ/mol; a = 5.177 Å, c = 3.318 Å
   Dy (0.000, 0.000, 0.000): 2 Dy at 3.32 Å, 12 Mg at 3.42 Å
   Mg (0.667, 0.333, 0.500): 5 Mg at 2.99–3.32 Å, 6 Dy at 3.42 Å

3) P6_3/mmc, 76.5 Å³ per formula unit, energy above the lowest 0.3 kJ/mol; a = 6.020 Å, c = 9.750 Å
   Dy (0.333, 0.667, 0.437): 12 Mg at 3.49–3.53 Å, 4 Dy at 3.64–3.69 Å
   Mg (0.171, 0.341, 0.750): 6 Mg at 2.94–3.08 Å, 6 Dy at 3.49–3.52 Å
   Mg (0.000, 0.000, 0.000): 6 Mg at 3.02 Å, 6 Dy at 3.53 Å

* * *

# Polymorphs of Mg2Fe3O8 (±7 meV/atom)

a) C2/m, 131.6 Å³ per formula unit, energy above the lowest 0 meV/atom; a = 10.214 Å, b = 5.613 Å, c = 4.923 Å, β = 111.1 °
   Mg (0.727, 0.000, 0.152): 6 O at 2.03–2.16 Å
   Fe (0.500, 0.500, 0.000): 6 O at 1.98–2.01 Å
   Fe (0.000, 0.736, 0.500): 6 O at 1.83–1.94 Å, 1 Fe at 2.65 Å
   O (0.893, 0.500, 0.574): 2 Fe at 1.83 Å, 1 Mg at 2.13 Å
   O (0.893, 0.000, 0.568): 3 Fe at 1.94–2.01 Å, 1 Mg at 2.14 Å
   O (0.614, 0.737, 0.886): 2 Fe at 1.84–1.98 Å, 2 Mg at 2.03–2.16 Å

b) P6_3mc, 129.5 Å³ per formula unit, energy above the lowest 7 meV/atom; a = 5.696 Å, c = 9.216 Å
   Mg (0.333, 0.667, 0.523): 6 O at 2.06–2.08 Å
   Mg (0.333, 0.667, 0.922): 4 O at 1.91–1.98 Å
   Fe (0.836, 0.164, 0.746): 6 O at 1.84–1.95 Å
   O (0.159, 0.317, 0.645): 2 Fe at 1.84 Å, 1 Mg at 2.06 Å
   O (0.481, 0.963, 0.363): 2 Mg at 1.91–2.08 Å, 2 Fe at 1.91 Å
   O (0.000, 0.000, 0.852): 3 Fe at 1.89 Å
   O (0.667, 0.333, 0.637): 3 Fe at 1.95 Å, 1 Mg at 1.98 Å

* * *

# Polymorphs of Mg2Ga (±1.9 kJ/mol)

1) Cm, 62.0 Å³ per formula unit, relative energy 23.6 kJ/mol; a = 10.858 Å, b = 3.158 Å, c = 7.243 Å, β = 93.1 °
   Mg (0.995, 0.000, 0.013): 3 Ga at 2.78–2.84 Å, 9 Mg at 2.93–3.44 Å
   Mg (0.629, 0.000, 0.352): 5 Ga at 2.82–3.15 Å, 6 Mg at 3.16–3.51 Å
   Mg (0.871, 0.500, 0.624): 4 Ga at 2.80–3.01 Å, 7 Mg at 3.16–3.51 Å
   Mg (0.727, 0.000, 0.938): 4 Ga at 2.83–2.92 Å, 8 Mg at 2.93–3.24 Å
   Ga (0.845, 0.500, 0.238): 8 Mg at 2.80–3.15 Å
   Ga (0.597, 0.500, 0.668): 8 Mg at 2.78–3.01 Å

2) Cmcm, 60.5 Å³ per formula unit, relative energy 22.7 kJ/mol; a = 3.146 Å, b = 15.392 Å, c = 4.996 Å
   Mg (0.000, 0.903, 0.250): 6 Ga at 2.88–3.01 Å, 6 Mg at 3.13–3.22 Å
   Mg (0.500, 0.720, 0.250): 2 Ga at 2.92 Å, 10 Mg at 3.10–3.22 Å
   Ga (0.000, 0.560, 0.250): 8 Mg at 2.88–3.01 Å

3) P-62m, 60.5 Å³ per formula unit, relative energy 25.9 kJ/mol; a = 5.430 Å, c = 4.738 Å
   Mg (0.348, 0.000, 0.500): 4 Ga at 2.96 Å, 8 Mg at 3.03–3.28 Å
   Mg (0.000, 0.000, 0.000): 6 Mg at 3.03 Å, 6 Ga at 3.13 Å
   Ga (0.333, 0.667, 0.000): 9 Mg at 2.96–3.13 Å

4) P-62c, 59.5 Å³ per formula unit, relative energy 0.0 kJ/mol; a = 7.764 Å, c = 6.843 Å
   Mg (0.022, 0.629, 0.250): 5 Ga at 2.95–3.00 Å, 8 Mg at 3.08–3.43 Å
   Mg (0.280, 0.000, 0.500): 4 Ga at 2.77–2.83 Å, 8 Mg at 3.08–3.42 Å
   Ga (0.667, 0.333, 0.034): 9 Mg at 2.83–3.00 Å, 1 Ga at 2.95 Å
   Ga (0.000, 0.000, 0.250): 9 Mg at 2.77–2.97 Å

5) C2/m, 60.5 Å³ per formula unit, relative energy 15.0 kJ/mol; a = 11.054 Å, b = 3.241 Å, c = 7.990 Å, β = 122.3 °
   Mg (0.355, 0.500, 0.964): 3 Ga at 2.83–2.86 Å, 9 Mg at 2.95–3.24 Å
   Mg (0.897, 0.500, 0.653): 5 Ga at 2.91–3.01 Å, 8 Mg at 3.21–3.27 Å
   Ga (0.133, 0.000, 0.669): 1 Ga at 2.72 Å, 8 Mg at 2.83–3.01 Å

6) C2/m, 60.3 Å³ per formula unit, relative energy 18.0 kJ/mol; a = 10.989 Å, b = 3.114 Å, c = 7.479 Å, β = 109.5 °
   Mg (0.166, 0.000, 0.620): 5 Ga at 2.88–3.06 Å, 8 Mg at 3.11–3.49 Å
   Mg (0.361, 0.500, 0.973): 4 Ga at 2.93–2.96 Å, 8 Mg at 2.95–3.20 Å
   Ga (0.456, 0.000, 0.715): 9 Mg at 2.88–3.06 Å